# Bond lengths by coordination number (calculated)

{"bond": "Rb–N", "neighbours": "3", "average length, median (Å)": "2.93", "average length, middle 80% (Å)": "2.75–3.04", "crystals": "4", "example": "RbSnN"}
{"bond": "Rb–N", "neighbours": "4", "average length, median (Å)": "3.04", "average length, middle 80% (Å)": "2.88–3.16", "crystals": "11", "example": "Rb7VN4"}
{"bond": "Rb–N", "neighbours": "6", "average length, median (Å)": "3.05", "average length, middle 80% (Å)": "3.00–3.09", "crystals": "10", "example": "RbCoH24C14N8"}
{"bond": "Rb–N", "neighbours": "8", "average length, median (Å)": "3.22", "average length, middle 80% (Å)": "3.07–3.30", "crystals": "18", "example": "RbCN2"}
{"bond": "Rb–N", "neighbours": "12", "average length, median (Å)": "3.37", "average length, middle 80% (Å)": "3.24–3.65", "crystals": "5", "example": "RbMnN2"}

| bond | neighbours | average length, median (Å) | average length, middle 80% (Å) | crystals | example |
| --- | --- | --- | --- | --- | --- |
| Re–F | 6 | 1.95 | 1.82–1.96 | 7 | Cs2ReF6 |
| Re–F | 8 | 1.92 | 1.89–1.93 | 4 | K2ReF8 |

| bond | neighbours | average length, median (Å) | average length, middle 80% (Å) | crystals | example |
| --- | --- | --- | --- | --- | --- |
| Sn–Br | 6 | 2.59 | 2.58–2.96 | 9 | CsSnBr3 |